Crystal structure (computed, ±0.007 eV/atom)

### Sb
Space group Fm-3m (No. 225), 4 atoms in the conventional cell
Cell: a = 4.715 Å
Sb ×4 at 0.0000 0.0000 0.0000; neighbours 12 Sb at 3.33 Å
Volume 26.2 Å³ per formula unit, formation energy 0.342 eV/atom
Same arrangement of atoms: Fe, Ag, Ir, Pd

* * *

A5X2Sb (I4/mcm), distance from A to its nearest neighbours in Å

| A \ X | Ni | Pd | Pt |
| --- | --- | --- | --- |
| Tb | 2.86 | 2.96 | 2.92 |
| Dy | 2.84 | 2.95 | 2.90 |
| Ho | 2.83 | 2.94 | 2.89 |
| Er | 2.82 | 2.92 | 2.88 |
| Tm | 2.81 | 2.92 | 2.88 |
| Lu | 2.80 | 2.90 | 2.87 |

* * *

TSb3 (Im-3), T = Co, Rh and Ir (±0.05 eV/atom)

compound,a (Å),formation energy from the elements (eV/atom)
CoSb3,9.005,-0.227
RhSb3,9.215,-0.453
IrSb3,9.237,-0.395

* * *

Crystal structures (±1.2 kcal/mol per atom)

### Zr4Si3Sb5
Space group P-4m2 (No. 115), 12 atoms in the conventional cell
Cell: a = 3.805 Å, c = 17.195 Å
Zr ×2 at 0.5000 0.0000 0.3781
Zr ×2 at 0.5000 0.0000 0.8719
Si ×1 at 0.5000 0.5000 0.5000
Si ×1 at 0.0000 0.0000 0.0000
Si ×1 at 0.0000 0.0000 0.5000
Sb ×2 at 0.5000 0.0000 0.1982
Sb ×2 at 0.5000 0.0000 0.6905
Sb ×1 at 0.5000 0.5000 0.0000
Volume 248.9 Å³ per formula unit, formation energy -186 kcal/mol

### Sm5Sb3
Space group P6_3/mcm (No. 193), 16 atoms in the conventional cell
Cell: a = 9.109 Å, c = 6.384 Å
Sm ×6 at 0.2492 0.0000 0.2500
Sm ×4 at 0.3333 0.6667 0.0000
Sb ×6 at 0.6120 0.0000 0.2500
Volume 229.4 Å³ per formula unit, formation energy -214 kcal/mol

* * *

AlSb polymorphs (±0.3 kcal/mol)

1) F-43m, 57.6 Å³ per formula unit, relative energy 0.0 kcal/mol
   Al: 4 Sb at 2.65 Å
   Sb: 4 Al at 2.65 Å

2) Pa-3, 52.5 Å³ per formula unit, relative energy 4.9 kcal/mol
   Al: 4 Sb at 2.63–2.70 Å
   Sb: 4 Al at 2.63–2.70 Å

3) I-4m2, 45.4 Å³ per formula unit, relative energy 13.7 kcal/mol
   Al: 4 Sb at 2.80 Å
   Sb: 4 Al at 2.80 Å, 2 Sb at 3.15 Å

* * *

Crystal structures (±5 kJ/mol per atom)

Mg14AlSb
Space group Amm2 (No. 38), 32 atoms in the conventional cell
Cell: a = 10.269 Å, b = 6.379 Å, c = 10.901 Å
Mg ×2 at 0.0000 0.5000 0.6649; neighbours 12 Mg at 3.15–3.19 Å
Mg ×2 at 0.0000 0.0000 0.6645; neighbours 12 Mg at 3.14–3.20 Å
Mg ×4 at 0.5000 0.2505 0.9154; neighbours 2 Al at 3.12–3.20 Å, 8 Mg at 3.12–3.20 Å, 2 Sb at 3.12–3.19 Å
Mg ×4 at 0.0000 0.2505 0.9161; neighbours 12 Mg at 3.14–3.20 Å
Mg ×8 at 0.2546 0.2458 0.0836; neighbours 1 Al at 3.11 Å, 10 Mg at 3.12–3.24 Å, 1 Sb at 3.14 Å
Mg ×4 at 0.2535 0.5000 0.8325; neighbours 1 Al at 3.09 Å, 11 Mg at 3.12–3.19 Å
Mg ×4 at 0.2482 0.0000 0.8345; neighbours 11 Mg at 3.14–3.19 Å, 1 Sb at 3.15 Å
Al ×2 at 0.5000 0.5000 0.6698; neighbours 10 Mg at 3.09–3.20 Å, 2 Sb at 3.19 Å
Sb ×2 at 0.5000 0.0000 0.6692; neighbours 10 Mg at 3.12–3.19 Å, 2 Al at 3.19 Å
Volume 357.0 Å³ per formula unit, formation energy -32 kJ/mol

Nd3Sb5O12
Space group I-43m (No. 217), 80 atoms in the conventional cell
Cell: a = 10.930 Å
Nd ×12 at 0.5000 0.0000 0.7500; neighbours 8 O at 2.31–2.65 Å
Sb ×8 at 0.2545 0.7455 0.7455; neighbours 3 O at 2.00 Å
Sb ×12 at 0.0000 0.2788 0.0000; neighbours 4 O at 1.95–2.22 Å
O ×24 at 0.8617 0.8617 0.3346; neighbours 2 Sb at 2.00–2.22 Å, 2 Nd at 2.65 Å
O ×24 at 0.5983 0.5983 0.1096; neighbours 1 Sb at 1.95 Å, 2 Nd at 2.31 Å
Volume 326.4 Å³ per formula unit, formation energy -4700 kJ/mol

MgIr2W2O12
Space group P1 (No. 1), 17 atoms in the conventional cell
Cell: a = 5.043 Å, b = 5.261 Å, c = 7.389 Å, α = 89.85 °, β = 89.58 °, γ = 89.97 °
Mg ×1 at 0.5232 0.4387 0.2508; neighbours 8 O at 2.03–2.58 Å
Ir ×1 at 0.9995 0.5034 0.4910; neighbours 6 O at 1.91–1.96 Å
Ir ×1 at 0.5014 0.0003 0.0080; neighbours 6 O at 1.89–1.97 Å
W ×1 at 0.0016 0.5062 0.9774; neighbours 6 O at 1.80–2.11 Å
W ×1 at 0.4979 0.9972 0.5202; neighbours 6 O at 1.81–2.06 Å
O ×1 at 0.1308 0.5236 0.2483; neighbours 1 Ir at 1.91 Å, 1 Mg at 2.03 Å, 1 W at 2.11 Å
O ×1 at 0.1951 0.7992 0.9512; neighbours 1 W at 1.83 Å, 1 Ir at 1.92 Å
O ×1 at 0.1959 0.8025 0.5488; neighbours 1 W at 1.85 Å, 1 Ir at 1.91 Å
O ×1 at 0.3001 0.3030 0.9534; neighbours 1 W at 1.85 Å, 1 Ir at 1.93 Å, 1 Mg at 2.58 Å
O ×1 at 0.3039 0.2976 0.5463; neighbours 1 W at 1.87 Å, 1 Ir at 1.92 Å, 1 Mg at 2.55 Å
O ×1 at 0.3991 0.0426 0.2523; neighbours 1 Ir at 1.89 Å, 1 W at 2.06 Å, 1 Mg at 2.18 Å
O ×1 at 0.6084 0.9770 0.7522; neighbours 1 W at 1.81 Å, 1 Ir at 1.97 Å
O ×1 at 0.6772 0.6937 0.4339; neighbours 1 W at 1.94 Å, 1 Ir at 1.96 Å, 1 Mg at 2.06 Å
O ×1 at 0.6854 0.6874 0.0653; neighbours 1 Ir at 1.94 Å, 1 W at 1.96 Å, 1 Mg at 2.06 Å
O ×1 at 0.7951 0.2206 0.0641; neighbours 1 Ir at 1.93 Å, 1 W at 1.93 Å, 1 Mg at 2.25 Å
O ×1 at 0.7919 0.2090 0.4405; neighbours 1 Ir at 1.91 Å, 1 W at 1.94 Å, 1 Mg at 2.30 Å
O ×1 at 0.8935 0.4854 0.7463; neighbours 1 W at 1.80 Å, 1 Ir at 1.96 Å
Volume 196.0 Å³ per formula unit, formation energy -2554 kJ/mol

* * *

A13Al4Si2Sb2O28 (C2/m), A = Mn, Fe, Co and Ni (±0.03 eV/atom)

| compound | a (Å) | b (Å) | c (Å) | β (°) | A–O distance (Å) | formation energy (eV/atom) |
| --- | --- | --- | --- | --- | --- | --- |
| Mn13Al4Si2Sb2O28 | 5.560 | 22.837 | 9.050 | 100.8 | 2.01 | -2.497 |
| Fe13Al4Si2Sb2O28 | 5.444 | 22.612 | 8.900 | 100.3 | 1.94 | -2.113 |
| Co13Al4Si2Sb2O28 | 5.435 | 22.233 | 8.823 | 101.0 | 1.95 | -2.032 |
| Ni13Al4Si2Sb2O28 | 5.359 | 22.326 | 8.640 | 100.7 | 1.91 | -1.987 |

* * *

Ba3Al2Sb6O21 polymorphs (±20 kJ/mol)

1) C2, 507.4 Å³ per formula unit, relative energy 44.3 kJ/mol; a = 15.104 Å, b = 5.087 Å, c = 13.754 Å, β = 106.2 °
   Ba: 6 to 8 O at 2.52–3.32 Å
   Al: 6 O at 1.80–2.18 Å
   Sb: 6 O at 1.82–2.16 Å
   O: 1 to 2 Sb at 1.82–2.16 Å, 0 to 1 Al at 1.80–2.18 Å, 0 to 3 Ba at 2.52–3.32 Å
2) C2, 468.3 Å³ per formula unit, relative energy 0.0 kJ/mol; a = 15.217 Å, b = 5.063 Å, c = 12.307 Å, β = 99.0 °
   Ba: 6 to 9 O at 2.50–3.48 Å
   Al: 6 O at 1.86–2.05 Å
   Sb: 6 O at 1.84–2.17 Å
   O: 1 to 2 Sb at 1.84–2.17 Å, 0 to 1 Al at 1.86–2.05 Å, 0 to 2 Ba at 2.50–3.48 Å

* * *

AlSbO3 polymorphs (±0.8 kcal/mol)

1) P2_12_12_1, 76.7 Å³ per formula unit, relative energy 0.0 kcal/mol; a = 4.987 Å, b = 5.380 Å, c = 11.430 Å
   Al (0.255, 0.919, 0.991): 4 O at 1.70–1.79 Å
   Sb (0.745, 0.063, 0.815): 3 O at 1.89–2.08 Å
   O (0.893, 0.470, 0.646): 1 Al at 1.74 Å, 1 Sb at 1.93 Å
   O (0.724, 0.357, 0.905): 1 Al at 1.70 Å, 1 Sb at 1.89 Å
   O (0.903, 0.146, 0.453): 2 Al at 1.79 Å, 1 Sb at 2.08 Å

2) Cc, 62.2 Å³ per formula unit, relative energy 22.1 kcal/mol; a = 4.579 Å, b = 4.579 Å, c = 12.001 Å, β = 98.6 °
   Al (0.337, 0.598, 0.492): 4 O at 1.81 Å
   Sb (0.028, 0.309, 0.245): 4 O at 2.02–2.39 Å
   O (0.112, 0.846, 0.562): 2 Al at 1.82 Å, 1 Sb at 2.39 Å
   O (0.057, 0.350, 0.422): 2 Al at 1.81 Å, 1 Sb at 2.12 Å
   O (0.966, 0.115, 0.779): 2 Sb at 2.02 Å

3) P2_12_12_1, 76.8 Å³ per formula unit, relative energy 0.0 kcal/mol; a = 4.987 Å, b = 5.380 Å, c = 11.456 Å
   Al (0.755, 0.419, 0.009): 4 O at 1.71–1.79 Å
   Sb (0.256, 0.437, 0.684): 3 O at 1.89–2.08 Å
   O (0.278, 0.143, 0.595): 1 Al at 1.71 Å, 1 Sb at 1.89 Å
   O (0.107, 0.029, 0.855): 1 Al at 1.75 Å, 1 Sb at 1.93 Å
   O (0.404, 0.646, 0.546): 2 Al at 1.79 Å, 1 Sb at 2.08 Å